# Relaxed crystal structure (calculated, from a machine-learned potential, ±3 kJ/mol per atom)

### AgPbSbTe3
Space group Imm2 (No. 44), 12 atoms in the conventional cell
Cell: a = 4.338 Å, b = 6.173 Å, c = 13.066 Å
Ag ×2; neighbours 6 Te at 2.95–3.10 Å
Sb ×2; neighbours 6 Te at 2.99–3.11 Å
Te ×2; neighbours 2 Ag at 3.02 Å, 2 Sb at 3.09 Å, 2 Pb at 3.11 Å
Te ×2; neighbours 2 Sb at 2.99 Å, 2 Ag at 3.10 Å, 2 Pb at 3.27 Å
Te ×2; neighbours 2 Ag at 2.95 Å, 2 Pb at 3.09 Å, 2 Sb at 3.11 Å
Pb ×2; neighbours 6 Te at 3.09–3.27 Å
Volume 174.9 Å³ per formula unit, formation energy -90 kJ/mol